## Ti2CrTe4 polymorphs (computed, machine-learned potential, ±7 meV/atom)

A) Cm, 166.6 Å³ per formula unit, energy above the lowest 31 meV/atom; a = 14.132 Å, b = 3.862 Å, c = 6.973 Å, β = 118.9 °
   Ti (0.005, 0.000, 0.005): 6 Te at 2.76–2.81 Å, 3 Ti at 3.01–3.86 Å, 1 Cr at 3.18 Å
   Ti (0.247, 0.000, 0.281): 6 Te at 2.73–2.94 Å, 3 Ti at 3.01–3.86 Å, 2 Cr at 3.58 Å
   Cr (0.249, 0.500, 0.715): 6 Te at 2.70–2.85 Å, 3 Ti at 3.18–3.58 Å
   Te (0.387, 0.500, 0.550): 1 Cr at 2.70 Å, 3 Ti at 2.75–2.78 Å
   Te (0.111, 0.000, 0.456): 2 Cr at 2.72 Å, 2 Ti at 2.73–2.76 Å
   Te (0.134, 0.500, 0.957): 4 Ti at 2.79–2.81 Å, 1 Cr at 2.85 Å
   Te (0.368, 0.000, 0.037): 3 Ti at 2.81–2.94 Å, 2 Cr at 2.82 Å

B) C2/m, 164.4 Å³ per formula unit, energy above the lowest 0 meV/atom; a = 14.289 Å, b = 3.786 Å, c = 6.817 Å, β = 116.9 °
   Ti (0.747, 0.000, 0.204): 6 Te at 2.72–2.91 Å, 1 Cr at 3.25 Å, 4 Ti at 3.40–3.79 Å
   Cr (0.500, 0.500, 0.500): 6 Te at 2.73–2.77 Å, 2 Ti at 3.25 Å
   Te (0.893, 0.000, 0.052): 3 Ti at 2.72–2.73 Å, 1 Cr at 2.73 Å
   Te (0.634, 0.000, 0.467): 2 Cr at 2.77 Å, 3 Ti at 2.84–2.91 Å

* * *

## CrTe polymorphs (±0.3 kcal/mol)

A) Fm-3m, 45.5 Å³ per formula unit, energy above the lowest 1.4 kcal/mol; a = 5.667 Å
   Cr (0.000, 0.000, 0.500): 6 Te at 2.83 Å
   Te (0.000, 0.000, 0.000): 6 Cr at 2.83 Å

B) P6_3/mmc, 45.3 Å³ per formula unit, energy above the lowest 0.0 kcal/mol; a = 4.062 Å, c = 6.341 Å
   Cr (0.000, 0.000, 0.000): 6 Te at 2.83 Å, 2 Cr at 3.17 Å
   Te (0.667, 0.333, 0.250): 6 Cr at 2.83 Å

C) F-43m, 59.4 Å³ per formula unit, energy above the lowest 10.6 kcal/mol; a = 6.194 Å
   Cr (0.500, 0.500, 0.000): 4 Te at 2.68 Å
   Te (0.250, 0.750, 0.750): 4 Cr at 2.68 Å

* * *

## Mixtures of solids and their lowest-energy products at 0 K

Cr2Te3 + Ag: no products of lower energy found

YBr3 + 3 Na -> Y + 3 NaBr
Formation energies (eV): YBr3 -8.64; Na 0.00; Y 0.00; NaBr -3.68.
ΔE = 1×(0.00) + 3×(-3.68) − 1×(-8.64) − 3×(0.00) = -2.40 ± 0.14 eV

Sb2O5 + Tc -> Sb2O3 + TcO2
Formation energies (eV): Sb2O5 -10.552; Tc 0.000; Sb2O3 -7.408; TcO2 -4.647.
ΔE = 1×(-7.408) + 1×(-4.647) − 1×(-10.552) − 1×(0.000) ≈ -1.50 ± 0.16 eV